Crystal structure (calculated, machine-learned potential, ±1.2 kcal/mol per atom)

AuH8C2N4S2Br
Space group C2/c (No. 15), 72 atoms in the conventional cell
Cell: a = 8.556 Å, b = 15.997 Å, c = 6.640 Å, β = 99.34 °
H ×8; neighbours 1 N at 1.01 Å
H ×8; neighbours 1 N at 1.02 Å
H ×8; neighbours 1 N at 1.01 Å
H ×8; neighbours 1 N at 1.01 Å
Au ×4; neighbours 2 S at 2.29 Å
C ×8; neighbours 2 N at 1.32 Å, 1 S at 1.73 Å
S ×8; neighbours 1 C at 1.73 Å, 1 Au at 2.29 Å
Br ×4
N ×8; neighbours 2 H at 1.01 Å, 1 C at 1.32 Å
N ×8; neighbours 2 H at 1.01 Å, 1 C at 1.32 Å
Volume 224.2 Å³ per formula unit, formation energy -92 kcal/mol